# Crystal structures (computed, machine-learned potential, ±1.2 kcal/mol per atom)

### Mn2As2O7
Space group C2/m (No. 12), 22 atoms in the conventional cell
Cell: a = 6.736 Å, b = 8.727 Å, c = 4.791 Å, β = 102.43 °
Mn ×4 at 0.0000 0.3067 0.5000
As ×4 at 0.2689 0.5000 0.0938
O ×2 at 0.0000 0.0000 0.0000
O ×4 at 0.1049 0.5000 0.7788
O ×8 at 0.2647 0.3407 0.2848
Volume 137.5 Å³ per formula unit, formation energy -463 kcal/mol

### K2PtC4N4I2
Space group P2_1/c (No. 14), 26 atoms in the conventional cell
Cell: a = 7.191 Å, b = 9.037 Å, c = 8.827 Å, β = 107.44 °
K ×4 at 0.9788 0.2830 0.1184
Pt ×2 at 0.5000 0.5000 0.5000
C ×4 at 0.2998 0.9568 0.7923
C ×4 at 0.2951 0.9614 0.1072
I ×4 at 0.6003 0.7866 0.5301
N ×4 at 0.8233 0.0695 0.3242
N ×4 at 0.8291 0.4355 0.3376
Volume 273.7 Å³ per formula unit, formation energy -64 kcal/mol

### LiRuSn4
Space group I4/mcm (No. 140), 24 atoms in the conventional cell
Cell: a = 6.593 Å, c = 11.073 Å
Li ×4 at 0.0000 0.0000 0.5000
Sn ×16 at 0.6594 0.8406 0.3632
Ru ×4 at 0.5000 0.5000 0.2500
Volume 120.3 Å³ per formula unit, formation energy -41 kcal/mol

### Tb2Fe2Si2C
Space group C2/m (No. 12), 14 atoms in the conventional cell
Cell: a = 10.576 Å, b = 3.925 Å, c = 6.758 Å, β = 129.63 °
Tb ×4 at 0.4393 0.5000 0.2064
Fe ×4 at 0.7024 0.0000 0.5950
Si ×4 at 0.1586 0.5000 0.2123
C ×2 at 0.5000 0.0000 0.5000
Volume 108.0 Å³ per formula unit, formation energy -110 kcal/mol

### Ta2Cl5
Space group Ia-3d (No. 230), 336 atoms in the conventional cell
Cell: a = 20.244 Å
Ta ×96 at 0.0587 0.9669 0.0761
Cl ×96 at 0.6580 0.5297 0.5506
Cl ×96 at 0.1117 0.8760 0.0181
Cl ×48 at 0.1250 0.5713 0.6787
Volume 172.8 Å³ per formula unit, formation energy -241 kcal/mol

### PtN
Space group F-43m (No. 216), 8 atoms in the conventional cell
Cell: a = 4.724 Å
Pt ×4 at 0.7500 0.7500 0.2500
N ×4 at 0.5000 0.5000 0.5000
Volume 26.4 Å³ per formula unit, formation energy 66 kcal/mol


# Crystal structures (±0.05 eV/atom)

Li2Cr2O7
Space group P-1 (No. 2), 22 atoms in the conventional cell
Cell: a = 5.525 Å, b = 6.504 Å, c = 7.769 Å, α = 87.97 °, β = 87.53 °, γ = 76.55 °
Li ×2 at 0.6636 0.8226 0.1256; neighbours 6 O at 1.96–2.40 Å
Li ×2 at 0.2700 0.1756 0.2863; neighbours 5 O at 2.03–2.18 Å
Cr ×2 at 0.7909 0.2753 0.1638; neighbours 4 O at 1.59–1.77 Å
Cr ×2 at 0.8148 0.2943 0.6003; neighbours 4 O at 1.60–1.79 Å
O ×2 at 0.6816 0.5186 0.1155; neighbours 1 Cr at 1.59 Å, 1 Li at 1.96 Å
O ×2 at 0.0504 0.1902 0.0573; neighbours 1 Cr at 1.62 Å, 2 Li at 2.07–2.18 Å
O ×2 at 0.8920 0.2412 0.3777; neighbours 2 Cr at 1.77–1.79 Å, 1 Li at 2.13 Å
O ×2 at 0.5827 0.1393 0.1251; neighbours 1 Cr at 1.65 Å, 3 Li at 2.00–2.40 Å
O ×2 at 0.3102 0.4579 0.3724; neighbours 1 Cr at 1.62 Å, 1 Li at 2.04 Å
O ×2 at 0.3664 0.8561 0.3231; neighbours 1 Cr at 1.64 Å, 2 Li at 2.03–2.18 Å
O ×2 at 0.9230 0.7691 0.3081; neighbours 1 Cr at 1.60 Å, 1 Li at 2.02 Å
Volume 135.6 Å³ per formula unit, formation energy -1.873 eV/atom

---

Sc2W5Se3O12
Space group P1 (No. 1), 44 atoms in the conventional cell
Cell: a = 8.743 Å, b = 9.303 Å, c = 10.092 Å, α = 75.66 °, β = 77.75 °, γ = 62.42 °
Sc ×1 at 0.6453 0.6082 0.6341; neighbours 7 O at 2.03–2.49 Å
Sc ×1 at 0.1167 0.5033 0.6830; neighbours 4 O at 2.01–2.38 Å, 1 Se at 2.75 Å
Sc ×1 at 0.2918 0.4357 0.2893; neighbours 6 O at 2.05–2.55 Å
Sc ×1 at 0.8375 0.0921 0.8539; neighbours 6 O at 2.04–2.39 Å
W ×1 at 0.3021 0.8620 0.1768; neighbours 3 O at 1.86–2.00 Å, 4 W at 2.55–2.88 Å
W ×1 at 0.2246 0.1190 0.9477; neighbours 3 O at 2.04–2.54 Å, 4 W at 2.41–2.88 Å, 1 Se at 2.60 Å
W ×1 at 0.1261 0.1314 0.3395; neighbours 2 O at 1.77–1.95 Å, 1 Se at 2.27 Å, 1 W at 2.63 Å
W ×1 at 0.1643 0.7411 0.4421; neighbours 2 O at 2.04–2.06 Å, 4 W at 2.47–2.88 Å
W ×1 at 0.5231 0.9621 0.9918; neighbours 3 O at 1.96–2.18 Å, 3 W at 2.41–2.71 Å
W ×1 at 0.1821 0.9231 0.5730; neighbours 2 O at 1.84–1.91 Å, 3 W at 2.47–2.83 Å, 1 Se at 3.03 Å
W ×1 at 0.8443 0.8014 0.4054; neighbours 4 O at 1.78–2.13 Å, 2 W at 2.53–2.68 Å
W ×1 at 0.4867 0.9253 0.7545; neighbours 4 O at 2.04–2.23 Å, 1 Se at 2.45 Å, 3 W at 2.53–2.88 Å
W ×1 at 0.8807 0.8690 0.6217; neighbours 3 O at 1.91–2.33 Å, 3 W at 2.53–2.83 Å
W ×1 at 0.3034 0.8137 0.9388; neighbours 3 O at 1.89–2.17 Å, 3 W at 2.53–2.62 Å
Se ×1 at 0.5218 0.3548 0.6446; neighbours 3 O at 1.69–1.73 Å
Se ×1 at 0.8582 0.4373 0.9179; neighbours 3 O at 1.70 Å
Se ×1 at 0.8371 0.2816 0.3911; neighbours 1 W at 2.27 Å
Se ×1 at 0.7084 0.1338 0.1775; neighbours 3 O at 1.66–1.78 Å
Se ×1 at 0.0283 0.6609 0.0942; neighbours 3 O at 1.67–1.75 Å
Se ×1 at 0.2286 0.1738 0.6823; neighbours 3 W at 2.45–3.03 Å, 1 Sc at 2.75 Å
O ×1 at 0.6816 0.0646 0.0383; neighbours 1 Se at 1.78 Å, 1 Sc at 2.10 Å, 1 W at 2.18 Å
O ×1 at 0.5183 0.5300 0.5426; neighbours 1 Se at 1.69 Å, 1 Sc at 2.03 Å
O ×1 at 0.6774 0.3253 0.7419; neighbours 1 Se at 1.73 Å, 2 Sc at 2.14–2.49 Å
O ×1 at 0.2616 0.2180 0.3580; neighbours 1 W at 1.77 Å, 1 Sc at 2.09 Å
O ×1 at 0.8988 0.2363 0.9413; neighbours 1 Se at 1.70 Å, 1 Sc at 2.08 Å, 1 W at 2.54 Å
O ×1 at 0.6736 0.9688 0.8045; neighbours 3 W at 2.04–2.33 Å, 1 Sc at 2.39 Å
O ×1 at 0.2455 0.6093 0.0497; neighbours 1 Se at 1.71 Å, 1 W at 2.17 Å, 1 Sc at 2.55 Å
O ×1 at 0.3425 0.4346 0.7552; neighbours 1 Se at 1.69 Å, 1 Sc at 2.01 Å
O ×1 at 0.1374 0.1009 0.1526; neighbours 3 W at 1.95–2.04 Å
O ×1 at 0.8389 0.6060 0.4598; neighbours 1 W at 1.78 Å, 1 Sc at 2.16 Å
O ×1 at 0.0681 0.3992 0.9210; neighbours 1 Se at 1.71 Å, 1 W at 2.29 Å, 1 Sc at 2.38 Å
O ×1 at 0.5277 0.3063 0.1856; neighbours 1 Se at 1.66 Å, 1 Sc at 2.05 Å
O ×1 at 0.2254 0.4961 0.4865; neighbours 2 Sc at 2.01–2.09 Å, 1 W at 2.04 Å
O ×1 at 0.6923 0.8289 0.6009; neighbours 3 W at 1.91–2.13 Å, 1 Sc at 2.21 Å
O ×1 at 0.4807 0.9103 0.1923; neighbours 2 W at 1.86–1.96 Å
O ×1 at 0.5317 0.6821 0.8265; neighbours 2 W at 2.06 Å, 1 Sc at 2.11 Å
O ×1 at 0.4100 0.8327 0.6074; neighbours 2 W at 1.84–2.23 Å, 1 Sc at 2.15 Å
O ×1 at 0.9758 0.7974 0.2068; neighbours 1 Se at 1.75 Å, 1 W at 2.09 Å
O ×1 at 0.3354 0.6489 0.2758; neighbours 2 W at 1.90–2.06 Å, 1 Sc at 2.15 Å
O ×1 at 0.8702 0.4919 0.7425; neighbours 1 Se at 1.71 Å, 2 Sc at 2.14 Å
O ×1 at 0.9541 0.0144 0.6682; neighbours 2 W at 1.91–1.93 Å, 1 Sc at 2.06 Å
O ×1 at 0.0631 0.4912 0.2134; neighbours 1 Se at 1.67 Å, 1 Sc at 2.09 Å
O ×1 at 0.0672 0.9041 0.9103; neighbours 1 W at 1.89 Å, 1 Sc at 2.04 Å
O ×1 at 0.6626 0.0087 0.3195; neighbours 1 Se at 1.71 Å, 1 W at 1.98 Å
Volume 350.2 Å³ per formula unit, formation energy -1.472 eV/atom

---

ReP3
Space group Fm-3m (No. 225), 16 atoms in the conventional cell
Cell: a = 5.975 Å
Re ×4 at 0.0000 0.0000 0.5000; neighbours 14 P at 2.59–2.99 Å
P ×8 at 0.7500 0.2500 0.2500; neighbours 4 Re at 2.59 Å
P ×4 at 0.5000 0.5000 0.0000; neighbours 6 Re at 2.99 Å
Volume 53.3 Å³ per formula unit, formation energy 0.510 eV/atom

---

PmCd3
Space group P6_3/mmc (No. 194), 8 atoms in the conventional cell
Cell: a = 6.652 Å, c = 4.922 Å
Pm ×2 at 0.6667 0.3333 0.2500; neighbours 12 Cd at 3.18–3.33 Å, 8 Pm at 4.56–4.92 Å
Cd ×6 at 0.8415 0.1585 0.7500; neighbours 8 Cd at 3.06–3.49 Å, 4 Pm at 3.18–3.33 Å
Volume 94.3 Å³ per formula unit, formation energy -0.325 eV/atom

---

AlFeN2
Space group I-42d (No. 122), 16 atoms in the conventional cell
Cell: a = 4.450 Å, c = 8.847 Å
Al ×4 at 0.0000 0.5000 0.7500; neighbours 4 N at 1.89 Å
Fe ×4 at 0.5000 0.0000 0.7500; neighbours 4 N at 1.96 Å
N ×8 at 0.7500 0.2642 0.8750; neighbours 2 Al at 1.89 Å, 2 Fe at 1.96 Å
Volume 43.8 Å³ per formula unit, formation energy -0.679 eV/atom

---

Li2TlIn
Space group Fm-3m (No. 225), 16 atoms in the conventional cell
Cell: a = 6.697 Å
Li ×8 at 0.7500 0.2500 0.2500; neighbours 4 In at 2.90 Å, 4 Tl at 2.90 Å
Tl ×4 at 0.5000 0.5000 0.0000; neighbours 8 Li at 2.90 Å, 6 In at 3.35 Å
In ×4 at 0.5000 0.0000 0.0000; neighbours 8 Li at 2.90 Å, 6 Tl at 3.35 Å
Volume 75.1 Å³ per formula unit, formation energy -0.287 eV/atom

---

K2ScSnAs3O12
Space group P2_13 (No. 198), 76 atoms in the conventional cell
Cell: a = 10.298 Å
K ×4 at 0.8144 0.8144 0.8144; neighbours 9 O at 2.85–3.02 Å
K ×4 at 0.0453 0.0453 0.0453; neighbours 9 O at 2.91–3.32 Å
Sc ×4 at 0.6108 0.6108 0.6108; neighbours 6 O at 2.09 Å
Sn ×4 at 0.3393 0.3393 0.3393; neighbours 6 O at 2.01–2.03 Å
As ×12 at 0.0304 0.2062 0.3820; neighbours 4 O at 1.66–1.69 Å
O ×12 at 0.0506 0.8098 0.2124; neighbours 1 As at 1.67 Å, 1 Sc at 2.09 Å, 2 K at 2.97–3.02 Å
O ×12 at 0.1891 0.2343 0.4056; neighbours 1 As at 1.68 Å, 1 Sn at 2.01 Å, 1 K at 3.00 Å
O ×12 at 0.0131 0.0560 0.3255; neighbours 1 As at 1.66 Å, 1 Sc at 2.10 Å, 1 K at 2.91 Å
O ×12 at 0.2669 0.4676 0.4700; neighbours 1 As at 1.69 Å, 1 Sn at 2.03 Å, 2 K at 2.85–3.32 Å
Volume 273.0 Å³ per formula unit, formation energy -2.121 eV/atom

---

Al4H50S7O52
Space group P1 (No. 1), 113 atoms in the conventional cell
Cell: a = 7.320 Å, b = 12.216 Å, c = 12.689 Å, α = 69.23 °, β = 74.66 °, γ = 74.44 °
Al: neighbours 6 O at 1.84–1.90 Å
H: neighbours 1 O at 0.97–1.03 Å
S: neighbours 4 O at 1.46–1.49 Å
O: neighbours 0 to 3 H at 0.97–1.03 Å, 0 to 1 Al at 1.84–1.90 Å, 0 to 1 S at 1.46–1.49 Å
Volume 1003.8 Å³ per formula unit, formation energy -1.465 eV/atom